## Crystal structures (calculated, ±1.5 kcal/mol per atom)

### ErZr11Si11PO48
Space group C222 (No. 21), 288 atoms in the conventional cell
Cell: a = 5.952 Å, b = 9.355 Å, c = 56.245 Å
Er ×4 at 0.2500 0.2500 0.0432
Zr ×4 at 0.7500 0.7500 0.8724
Zr ×4 at 0.7500 0.2500 0.7897
Zr ×4 at 0.0000 0.0000 0.0863
Zr ×4 at 0.2500 0.2500 0.7069
Zr ×2 at 0.0000 0.5000 0.0000
Zr ×4 at 0.7500 0.2500 0.6242
Zr ×4 at 0.7500 0.7500 0.5414
Zr ×4 at 0.5000 0.0000 0.8311
Zr ×4 at 0.0000 0.0000 0.7483
Zr ×4 at 0.0000 0.5000 0.6655
Zr ×4 at 0.0000 0.0000 0.5828
Zr ×2 at 0.5000 0.0000 0.5000
Si ×4 at 0.5000 0.0000 0.0863
Si ×2 at 0.0000 0.0000 0.0000
Si ×4 at 0.0000 0.0000 0.8310
Si ×4 at 0.2500 0.7500 0.8727
Si ×4 at 0.5000 0.0000 0.7483
Si ×4 at 0.2500 0.2500 0.7897
Si ×4 at 0.0000 0.0000 0.6655
Si ×4 at 0.7500 0.2500 0.7069
Si ×4 at 0.0000 0.5000 0.5828
Si ×4 at 0.2500 0.2500 0.6242
Si ×2 at 0.0000 0.0000 0.5000
Si ×4 at 0.7500 0.2500 0.5414
P ×4 at 0.2500 0.7500 0.0429
O ×8 at 0.6794 0.0938 0.1016
O ×8 at 0.3135 0.0878 0.0714
O ×8 at 0.1864 0.0897 0.0150
O ×8 at 0.9099 0.3407 0.0277
O ×8 at 0.0913 0.8406 0.0582
O ×8 at 0.1799 0.0918 0.8463
O ×8 at 0.8198 0.0918 0.8158
O ×8 at 0.9294 0.3417 0.8573
O ×8 at 0.6800 0.0919 0.7635
O ×8 at 0.0695 0.8424 0.8879
O ×8 at 0.3199 0.0918 0.7331
O ×8 at 0.9300 0.8418 0.7745
O ×8 at 0.1800 0.0918 0.6808
O ×8 at 0.0700 0.3418 0.8050
O ×8 at 0.8200 0.0918 0.6503
O ×8 at 0.9301 0.3418 0.6917
O ×8 at 0.6801 0.0919 0.5980
O ×8 at 0.0700 0.8419 0.7222
O ×8 at 0.3200 0.0918 0.5675
O ×8 at 0.9301 0.8419 0.6089
O ×8 at 0.1801 0.0919 0.5152
O ×8 at 0.0700 0.3419 0.6394
O ×8 at 0.9301 0.3419 0.5262
O ×8 at 0.0700 0.8418 0.5566
Volume 782.9 Å³ per formula unit, formation energy -5835 kcal/mol

### GdSn2
Space group Cmcm (No. 63), 12 atoms in the conventional cell
Cell: a = 4.399 Å, b = 16.348 Å, c = 4.299 Å
Gd ×4 at 0.5000 0.0991 0.2500
Sn ×4 at 0.0000 0.2481 0.2500
Sn ×4 at 0.5000 0.4381 0.2500
Volume 77.3 Å³ per formula unit, formation energy -51 kcal/mol

### Cu2S
Space group P4_32_12 (No. 96), 12 atoms in the conventional cell
Cell: a = 4.040 Å, c = 10.832 Å
Cu ×8 at 0.0638 0.5963 0.3332
S ×4 at 0.4420 0.5580 0.7500
Volume 44.2 Å³ per formula unit, formation energy -19 kcal/mol
Same arrangement of atoms: Cu2Se

### La2CdHg
Space group Imm2 (No. 44), 8 atoms in the conventional cell
Cell: a = 3.904 Å, b = 5.275 Å, c = 10.980 Å
La ×2 at 0.5000 0.5000 0.7324
La ×2 at 0.5000 0.0000 0.5121
Cd ×2 at 0.0000 0.0000 0.7801
Hg ×2 at 0.0000 0.5000 0.4755
Volume 113.1 Å³ per formula unit, formation energy -38 kcal/mol

### TiU8S17
Space group C2/m (No. 12), 52 atoms in the conventional cell
Cell: a = 13.211 Å, b = 8.426 Å, c = 10.400 Å, β = 101.09 °
U ×8 at 0.9417 0.7560 0.7976
U ×4 at 0.2949 0.5000 0.0425
U ×4 at 0.8182 0.5000 0.4799
Ti ×2 at 0.0000 0.0000 0.5000
S ×8 at 0.8728 0.6957 0.0335
S ×8 at 0.8674 0.8091 0.5280
S ×4 at 0.2908 0.5000 0.7776
S ×4 at 0.4395 0.5000 0.2718
S ×4 at 0.1972 0.5000 0.2552
S ×4 at 0.9795 0.5000 0.3327
S ×2 at 0.0000 0.0000 0.0000
Volume 568.0 Å³ per formula unit, formation energy -1106 kcal/mol

### NdCuSi
Space group P6_3/mmc (No. 194), 6 atoms in the conventional cell
Cell: a = 4.194 Å, c = 7.806 Å
Nd ×2 at 0.0000 0.0000 0.5000
Cu ×2 at 0.3333 0.6667 0.2500
Si ×2 at 0.6667 0.3333 0.2500
Volume 59.5 Å³ per formula unit, formation energy -47 kcal/mol
Same arrangement of atoms: BeZrSi, YCuSi, HoCuGe, BaHgSn

### NpFe4P12
Space group Im-3 (No. 204), 34 atoms in the conventional cell
Cell: a = 7.742 Å
Np ×2 at 0.5000 0.5000 0.5000
Fe ×8 at 0.7500 0.7500 0.7500
P ×24 at 0.6499 0.8507 0.5000
Volume 232.1 Å³ per formula unit, formation energy -233 kcal/mol
Same arrangement of atoms: CeRu4Sb12, GdFe4P12, CeFe4As12, CeOs4Sb12

### Ca4Mg4Fe3
Space group P-43m (No. 215), 11 atoms in the conventional cell
Cell: a = 6.700 Å
Ca ×4 at 0.2972 0.2972 0.7028
Mg ×4 at 0.8199 0.8199 0.1801
Fe ×3 at 0.0000 0.0000 0.5000
Volume 300.7 Å³ per formula unit, formation energy 98 kcal/mol